## Relaxed crystal structure (computed, ±0.03 eV/atom)

### K2GeF6
Space group P6_3mc (No. 186), 18 atoms in the conventional cell
Cell: a = 5.658 Å, c = 9.190 Å
K ×2 at 0.0000 0.0000 0.0956; neighbours 12 F at 2.77–3.05 Å
K ×2 at 0.6667 0.3333 0.3735; neighbours 12 F at 2.79–2.87 Å
Ge ×2 at 0.6667 0.3333 0.7574; neighbours 6 F at 1.79 Å
F ×6 at 0.5186 0.4814 0.6431; neighbours 1 Ge at 1.79 Å, 4 K at 2.79–2.87 Å
F ×6 at 0.1814 0.8186 0.3648; neighbours 1 Ge at 1.79 Å, 4 K at 2.77–3.05 Å
Volume 127.4 Å³ per formula unit, formation energy -3.012 eV/atom